## Polymorphs of HfIr (computed, ±1.3 kJ/mol)

A) P4/mmm, 34.1 Å³ per formula unit, energy above the lowest 3.8 kJ/mol; a = 3.073 Å, c = 3.607 Å
   Hf (0.000, 0.000, 0.000): 8 Ir at 2.82 Å, 10 Hf at 3.07–4.35 Å
   Ir (0.500, 0.500, 0.500): 8 Hf at 2.82 Å, 4 Ir at 3.07 Å
B) Pm-3m, 34.4 Å³ per formula unit, energy above the lowest 8.2 kJ/mol; a = 3.252 Å
   Hf (0.500, 0.500, 0.500): 8 Ir at 2.82 Å, 6 Hf at 3.25 Å
   Ir (0.000, 0.000, 0.000): 8 Hf at 2.82 Å, 6 Ir at 3.25 Å
C) Pmma, 34.3 Å³ per formula unit, energy above the lowest 1.6 kJ/mol; a = 4.648 Å, b = 3.033 Å, c = 4.866 Å
   Hf (0.750, 0.000, 0.770): 8 Ir at 2.78–2.96 Å, 6 Hf at 3.03–3.51 Å
   Ir (0.250, 0.500, 0.709): 8 Hf at 2.78–2.96 Å, 4 Ir at 3.03–3.09 Å
D) P2_1/m, 34.8 Å³ per formula unit, energy above the lowest 0.0 kJ/mol; a = 3.071 Å, b = 4.535 Å, c = 5.057 Å, β = 99.3 °
   Hf (0.416, 0.250, 0.219): 8 Ir at 2.73–3.57 Å, 8 Hf at 3.07–3.84 Å
   Ir (0.057, 0.250, 0.690): 8 Hf at 2.73–3.57 Å, 4 Ir at 2.95–3.07 Å

---

## Hf2EIr, E = Mn, Tc and Re, space group Fm-3m (No. 225) (±5 kJ/mol per atom)

compound,a (Å),E–Hf distance (Å),energy of formation (kJ/mol)
Hf2MnIr,6.396,2.77,-246
Hf2TcIr,6.475,2.80,-341
Hf2ReIr,6.489,2.81,-290